# Crystal structure (calculated, ±0.05 eV/atom)

### AlH3O3
Space group Pna2_1 (No. 33), 56 atoms in the conventional cell
Cell: a = 5.178 Å, b = 8.630 Å, c = 9.710 Å
Al ×4; neighbours 6 O at 1.85–2.06 Å
Al ×4; neighbours 6 O at 1.86–1.98 Å
H ×4; neighbours 1 O at 0.97 Å
H ×4; neighbours 1 O at 0.96 Å
H ×4; neighbours 1 O at 0.96 Å
H ×4; neighbours 1 O at 0.97 Å
H ×4; neighbours 1 O at 0.97 Å
H ×4; neighbours 1 O at 0.96 Å
O ×4; neighbours 1 H at 0.97 Å, 2 Al at 1.85–1.87 Å
O ×4; neighbours 1 H at 0.96 Å, 2 Al at 1.91 Å
O ×4; neighbours 1 H at 0.96 Å, 2 Al at 1.86 Å
O ×4; neighbours 1 H at 0.97 Å, 2 Al at 1.94–2.06 Å
O ×4; neighbours 1 H at 0.97 Å, 2 Al at 1.85 Å
O ×4; neighbours 1 H at 0.96 Å, 2 Al at 1.89–1.98 Å
Volume 54.2 Å³ per formula unit, formation energy -1.933 eV/atom